## Relaxed crystal structures (calculated, from a machine-learned potential, ±0.03 eV/atom)

### ZnFeSiO5
Space group P-1 (No. 2), 16 atoms in the conventional cell
Cell: a = 5.124 Å, b = 5.461 Å, c = 6.814 Å, α = 104.54 °, β = 107.75 °, γ = 101.73 °
Zn ×2 at 0.2659 0.6549 0.7462
Fe ×1 at 0.0000 0.0000 0.5000
Fe ×1 at 0.0000 0.0000 0.0000
Si ×2 at 0.6745 0.3477 0.7364
O ×2 at 0.7653 0.2155 0.9275
O ×2 at 0.9024 0.3544 0.6130
O ×2 at 0.6426 0.8137 0.4508
O ×2 at 0.3462 0.3567 0.1640
O ×2 at 0.8784 0.0293 0.2262
Volume 83.7 Å³ per formula unit, formation energy -2.054 eV/atom

---

### K2CoSiO4
Space group Pca2_1 (No. 29), 64 atoms in the conventional cell
Cell: a = 10.830 Å, b = 5.400 Å, c = 15.626 Å
K ×4 at 0.2337 0.0587 0.3141
K ×4 at 0.9842 0.4949 0.0616
K ×4 at 0.7390 0.4462 0.1819
K ×4 at 0.0153 0.0068 0.9384
Co ×4 at 0.2407 0.5408 0.4358
Co ×4 at 0.9900 0.9908 0.1888
Si ×4 at 0.7655 0.9655 0.5651
Si ×4 at 0.4922 0.5110 0.3109
O ×4 at 0.5117 0.2169 0.2903
O ×4 at 0.3491 0.5754 0.3369
O ×4 at 0.0818 0.4144 0.3910
O ×4 at 0.2005 0.8498 0.4956
O ×4 at 0.7033 0.6986 0.0214
O ×4 at 0.4735 0.3315 0.7246
O ×4 at 0.6779 0.9249 0.6489
O ×4 at 0.8956 0.0921 0.5956
Volume 114.2 Å³ per formula unit, formation energy -2.315 eV/atom

---

### K2LiTe2
Space group Immm (No. 71), 10 atoms in the conventional cell
Cell: a = 4.606 Å, b = 7.093 Å, c = 10.077 Å
K ×4 at 0.0000 0.0000 0.1919
Li ×2 at 0.5000 0.0000 0.5000
Te ×4 at 0.5000 0.7437 0.0000
Volume 164.6 Å³ per formula unit, formation energy -1.033 eV/atom

---

### SiSe2
Space group Ibam (No. 72), 12 atoms in the conventional cell
Cell: a = 5.539 Å, b = 10.806 Å, c = 6.701 Å
Si ×4 at 0.5000 0.0000 0.0000
Se ×8 at 0.7438 0.6388 0.5000
Volume 100.3 Å³ per formula unit, formation energy 0.253 eV/atom

---

## Relaxed crystal structures (±1.2 kcal/mol per atom)

CsV2I3O13
Space group Cc (No. 9), 76 atoms in the conventional cell
Cell: a = 16.254 Å, b = 10.282 Å, c = 8.059 Å, β = 119.56 °
Cs ×4; neighbours 14 O at 2.97–4.05 Å
V ×4; neighbours 6 O at 1.63–2.23 Å
V ×4; neighbours 6 O at 1.62–2.21 Å
I ×4; neighbours 3 O at 1.78–1.84 Å
I ×4; neighbours 3 O at 1.78–1.85 Å
I ×4; neighbours 3 O at 1.78–1.84 Å
O ×4; neighbours 1 I at 1.78 Å, 1 Cs at 3.29 Å
O ×4; neighbours 2 V at 1.68–2.07 Å, 1 Cs at 3.50 Å
O ×4; neighbours 1 I at 1.78 Å, 1 Cs at 3.27 Å
O ×4; neighbours 1 I at 1.85 Å, 1 V at 1.97 Å, 2 Cs at 3.21–3.75 Å
O ×4; neighbours 1 I at 1.78 Å, 1 Cs at 2.97 Å
O ×4; neighbours 2 V at 1.68–2.07 Å
O ×4; neighbours 1 V at 1.63 Å, 2 Cs at 3.15–3.29 Å
O ×4; neighbours 1 I at 1.84 Å, 1 V at 2.00 Å, 1 Cs at 4.02 Å
O ×4; neighbours 1 V at 1.62 Å, 2 Cs at 3.11–3.44 Å
O ×4; neighbours 1 I at 1.82 Å, 1 V at 2.21 Å
O ×4; neighbours 1 I at 1.82 Å, 1 V at 2.23 Å
O ×4; neighbours 1 I at 1.84 Å, 1 V at 1.98 Å, 1 Cs at 4.05 Å
O ×4; neighbours 1 I at 1.84 Å, 1 V at 1.96 Å, 2 Cs at 3.18–3.93 Å
Volume 292.9 Å³ per formula unit, formation energy -554 kcal/mol

ScRu2Sn
Space group Fm-3m (No. 225), 16 atoms in the conventional cell
Cell: a = 6.348 Å
Sc ×4; neighbours 8 Ru at 2.75 Å, 6 Sn at 3.17 Å
Sn ×4; neighbours 8 Ru at 2.75 Å, 6 Sc at 3.17 Å
Ru ×8; neighbours 4 Sc at 2.75 Å, 4 Sn at 2.75 Å, 6 Ru at 3.17 Å
Volume 63.9 Å³ per formula unit, formation energy -52 kcal/mol
Same arrangement of atoms: MnTc2As, MnNi2In, LiAu2Zn, V2WOs

Mg5Si6
Space group Cm (No. 8), 44 atoms in the conventional cell
Cell: a = 34.624 Å, b = 3.891 Å, c = 5.909 Å, β = 99.21 °
Mg ×2; neighbours 8 Mg at 2.90–3.06 Å, 4 Si at 2.95–3.07 Å
Mg ×2; neighbours 4 Si at 2.77–3.04 Å, 6 Mg at 3.03–3.42 Å
Mg ×2; neighbours 8 Si at 2.78–3.02 Å, 4 Mg at 2.92–3.17 Å
Mg ×2; neighbours 9 Si at 2.84–2.96 Å, 2 Mg at 3.17 Å
Mg ×2; neighbours 6 Si at 2.72–2.89 Å, 5 Mg at 2.88–3.29 Å
Mg ×2; neighbours 6 Si at 2.74–2.90 Å, 5 Mg at 2.86–3.24 Å
Mg ×2; neighbours 6 Si at 2.64–2.92 Å, 5 Mg at 2.92–3.20 Å
Mg ×2; neighbours 5 Si at 2.74–2.97 Å, 5 Mg at 3.17–3.42 Å
Mg ×2; neighbours 8 Si at 2.86–3.04 Å, 5 Mg at 2.88–3.24 Å
Mg ×2; neighbours 5 Mg at 2.86–3.29 Å, 8 Si at 2.87–3.15 Å
Si ×2; neighbours 10 Mg at 2.72–3.15 Å
Si ×2; neighbours 3 Si at 2.43–2.46 Å, 5 Mg at 2.84–2.92 Å
Si ×2; neighbours 3 Si at 2.49–2.58 Å, 5 Mg at 2.77–2.97 Å
Si ×2; neighbours 1 Si at 2.57 Å, 7 Mg at 2.64–2.79 Å
Si ×2; neighbours 3 Si at 2.43–2.50 Å, 6 Mg at 2.87–3.07 Å
Si ×2; neighbours 3 Si at 2.43–2.49 Å, 6 Mg at 2.86–3.07 Å
Si ×2; neighbours 4 Si at 2.37–2.58 Å, 3 Mg at 2.94–2.96 Å
Si ×2; neighbours 4 Si at 2.42–2.57 Å, 5 Mg at 2.89–3.00 Å
Si ×2; neighbours 3 Si at 2.43–2.49 Å, 5 Mg at 2.87–2.91 Å
Si ×2; neighbours 2 Si at 2.49 Å, 4 Mg at 2.88–3.04 Å
Si ×2; neighbours 3 Si at 2.37–2.49 Å, 3 Mg at 2.84–2.91 Å
Si ×2; neighbours 3 Si at 2.42–2.50 Å, 5 Mg at 2.89–2.93 Å
Volume 196.4 Å³ per formula unit, formation energy 28 kcal/mol

Cu8MnSb3N6S13
Space group P1 (No. 1), 62 atoms in the conventional cell
Cell: a = 11.826 Å, b = 12.037 Å, c = 12.099 Å, α = 119.01 °, β = 90.14 °, γ = 118.97 °
Mn: neighbours 2 to 5 N at 1.56–2.69 Å, 0 to 2 S at 2.25–2.28 Å
Cu: neighbours 3 to 4 S at 2.25–2.51 Å, 0 to 1 N at 1.85–2.05 Å
Sb: neighbours 4 S at 2.33–2.45 Å
S: neighbours 1 to 5 Cu at 2.25–2.51 Å, 0 to 1 Sb at 2.33–2.45 Å, 0 to 1 Mn at 2.25–2.28 Å
N: neighbours 0 to 2 N at 1.27–1.51 Å, 0 to 1 Mn at 1.56–2.69 Å, 0 to 1 Cu at 1.85–2.05 Å
Volume 626.4 Å³ per formula unit, formation energy 140 kcal/mol